## Crystal structure (computed, ±0.03 eV/atom)

Li2Fe2Si3O10
Space group P1 (No. 1), 34 atoms in the conventional cell
Cell: a = 5.289 Å, b = 5.413 Å, c = 16.625 Å, α = 85.86 °, β = 88.87 °, γ = 60.83 °
Li ×1 at 0.8457 0.5793 0.2461; neighbours 4 O at 2.06–2.15 Å
Li ×1 at 0.1213 0.4286 0.7444; neighbours 4 O at 2.02–2.27 Å
Li ×1 at 0.1595 0.4927 0.4524; neighbours 4 O at 1.87–2.07 Å
Li ×1 at 0.3513 0.4933 0.9525; neighbours 4 O at 1.86–2.08 Å
Fe ×1 at 0.8216 0.1871 0.4240; neighbours 5 O at 1.91–2.07 Å
Fe ×1 at 0.0019 0.1757 0.9196; neighbours 5 O at 1.91–2.11 Å
Fe ×1 at 0.1954 0.8134 0.5826; neighbours 5 O at 1.83–2.30 Å
Fe ×1 at 0.9937 0.8160 0.0891; neighbours 5 O at 1.84–2.39 Å
Si ×1 at 0.1385 0.9952 0.2524; neighbours 4 O at 1.60–1.65 Å
Si ×1 at 0.2990 0.1657 0.0968; neighbours 4 O at 1.60–1.64 Å
Si ×1 at 0.5323 0.1629 0.5974; neighbours 4 O at 1.59–1.66 Å
Si ×1 at 0.4870 0.8453 0.3999; neighbours 4 O at 1.61–1.66 Å
Si ×1 at 0.6825 0.8337 0.9015; neighbours 4 O at 1.61–1.64 Å
Si ×1 at 0.8558 0.0093 0.7487; neighbours 4 O at 1.60–1.64 Å
O ×1 at 0.0778 0.1021 0.0457; neighbours 1 Si at 1.64 Å, 2 Fe at 1.90–2.11 Å
O ×1 at 0.8973 0.1993 0.3116; neighbours 1 Si at 1.60 Å, 1 Fe at 1.91 Å, 1 Li at 2.15 Å
O ×1 at 0.1671 0.2217 0.1876; neighbours 2 Si at 1.63 Å, 1 Li at 2.14 Å
O ×1 at 0.9573 0.1845 0.8014; neighbours 1 Si at 1.61 Å, 1 Fe at 1.98 Å, 1 Li at 2.07 Å
O ×1 at 0.4920 0.1358 0.4140; neighbours 1 Si at 1.62 Å, 1 Fe at 1.91 Å, 1 Li at 2.01 Å
O ×1 at 0.7785 0.5604 0.4292; neighbours 1 Si at 1.61 Å, 1 Li at 1.91 Å, 1 Fe at 1.93 Å
O ×1 at 0.2044 0.8519 0.4442; neighbours 1 Si at 1.64 Å, 2 Fe at 1.97–2.30 Å, 1 Li at 2.07 Å
O ×1 at 0.3832 0.1289 0.9113; neighbours 1 Si at 1.63 Å, 1 Fe at 1.91 Å, 1 Li at 2.06 Å
O ×1 at 0.2831 0.4561 0.0618; neighbours 1 Si at 1.60 Å, 1 Li at 1.86 Å, 1 Fe at 1.88 Å
O ×1 at 0.4506 0.8180 0.3023; neighbours 2 Si at 1.65 Å, 1 Li at 2.09 Å
O ×1 at 0.6782 0.5455 0.9312; neighbours 1 Si at 1.61 Å, 1 Li at 1.91 Å, 1 Fe at 1.92 Å
O ×1 at 0.5649 0.2138 0.6930; neighbours 2 Si at 1.64–1.66 Å, 1 Li at 2.23 Å
O ×1 at 0.2593 0.4505 0.5618; neighbours 1 Si at 1.60 Å, 1 Li at 1.87 Å, 1 Fe at 1.88 Å
O ×1 at 0.8212 0.1200 0.5484; neighbours 1 Si at 1.64 Å, 2 Fe at 1.92–2.07 Å
O ×1 at 0.6152 0.8931 0.0986; neighbours 1 Si at 1.60 Å, 1 Fe at 1.84 Å
O ×1 at 0.4930 0.8908 0.5911; neighbours 1 Si at 1.59 Å, 1 Fe at 1.83 Å
O ×1 at 0.0627 0.7918 0.2046; neighbours 1 Si at 1.60 Å, 1 Fe at 1.94 Å, 1 Li at 2.06 Å
O ×1 at 0.7749 0.8021 0.8071; neighbours 2 Si at 1.63 Å, 1 Li at 2.27 Å
O ×1 at 0.0970 0.7888 0.6925; neighbours 1 Si at 1.60 Å, 1 Fe at 1.90 Å, 1 Li at 2.02 Å
O ×1 at 0.9450 0.8533 0.9457; neighbours 1 Si at 1.64 Å, 2 Fe at 1.93–2.39 Å, 1 Li at 2.08 Å
Volume 207.2 Å³ per formula unit, formation energy -2.569 eV/atom